## Relaxed crystal structures (computed, ±5 kJ/mol per atom)

### TaH36Si2C12N4Cl
Space group P2_1/c (No. 14), 224 atoms in the conventional cell
Cell: a = 13.356 Å, b = 10.717 Å, c = 17.630 Å, β = 126.48 °
Ta ×4 at 0.6859 0.3039 0.9565; neighbours 4 N at 1.99–2.01 Å, 1 Cl at 2.49 Å
Si ×4 at 0.9478 0.1895 0.1415; neighbours 1 N at 1.76 Å, 3 C at 1.87 Å
Si ×4 at 0.7352 0.0118 0.0186; neighbours 1 N at 1.76 Å, 3 C at 1.87 Å
H ×4 at 0.0151 0.3208 0.0629; neighbours 1 C at 1.09 Å
H ×4 at 0.1231 0.3238 0.1868; neighbours 1 C at 1.09 Å
H ×4 at 0.9863 0.4148 0.1306; neighbours 1 C at 1.09 Å
H ×4 at 0.3847 0.1656 0.7481; neighbours 1 C at 1.10 Å
H ×4 at 0.5270 0.1708 0.7612; neighbours 1 C at 1.09 Å
H ×4 at 0.4122 0.2868 0.6943; neighbours 1 C at 1.10 Å
H ×4 at 0.7977 0.1455 0.8219; neighbours 1 C at 1.10 Å
H ×4 at 0.8764 0.1398 0.9462; neighbours 1 C at 1.09 Å
H ×4 at 0.9140 0.2561 0.8948; neighbours 1 C at 1.10 Å
H ×4 at 0.0216 0.9663 0.1802; neighbours 1 C at 1.09 Å
H ×4 at 0.1443 0.0749 0.2386; neighbours 1 C at 1.09 Å
H ×4 at 0.0705 0.0423 0.1184; neighbours 1 C at 1.09 Å
H ×4 at 0.8719 0.2913 0.2242; neighbours 1 C at 1.09 Å
H ×4 at 0.0311 0.2488 0.3047; neighbours 1 C at 1.09 Å
H ×4 at 0.9129 0.1351 0.2610; neighbours 1 C at 1.09 Å
H ×4 at 0.3689 0.4373 0.7649; neighbours 1 C at 1.10 Å
H ×4 at 0.4578 0.4534 0.8888; neighbours 1 C at 1.09 Å
H ×4 at 0.3473 0.3319 0.8317; neighbours 1 C at 1.10 Å
H ×4 at 0.7666 0.4192 0.8012; neighbours 1 C at 1.10 Å
H ×4 at 0.6205 0.4219 0.7820; neighbours 1 C at 1.09 Å
H ×4 at 0.6548 0.3035 0.7298; neighbours 1 C at 1.09 Å
H ×4 at 0.7780 0.9307 0.9088; neighbours 1 C at 1.09 Å
H ×4 at 0.7688 0.8089 0.9715; neighbours 1 C at 1.09 Å
H ×4 at 0.9058 0.8986 0.0262; neighbours 1 C at 1.09 Å
H ×4 at 0.8582 0.9387 0.1869; neighbours 1 C at 1.09 Å
H ×4 at 0.7166 0.8569 0.1117; neighbours 1 C at 1.09 Å
H ×4 at 0.7160 0.0096 0.1493; neighbours 1 C at 1.09 Å
H ×4 at 0.5135 0.0785 0.9363; neighbours 1 C at 1.09 Å
H ×4 at 0.5301 0.9171 0.9265; neighbours 1 C at 1.10 Å
H ×4 at 0.5392 0.0230 0.8545; neighbours 1 C at 1.09 Å
H ×4 at 0.7792 0.6072 0.9174; neighbours 1 C at 1.10 Å
H ×4 at 0.8752 0.4727 0.9580; neighbours 1 C at 1.08 Å
H ×4 at 0.9029 0.5912 0.0383; neighbours 1 C at 1.10 Å
H ×4 at 0.7724 0.6207 0.0835; neighbours 1 C at 1.10 Å
H ×4 at 0.6338 0.5335 0.0326; neighbours 1 C at 1.08 Å
H ×4 at 0.6451 0.6440 0.9637; neighbours 1 C at 1.10 Å
C ×4 at 0.0238 0.3257 0.1284; neighbours 3 H at 1.09 Å, 1 Si at 1.87 Å
C ×4 at 0.4564 0.2276 0.7571; neighbours 3 H at 1.09 Å, 1 N at 1.45 Å
C ×4 at 0.8383 0.2014 0.8860; neighbours 3 H at 1.09 Å, 1 N at 1.45 Å
C ×4 at 0.0543 0.0547 0.1717; neighbours 3 H at 1.09 Å, 1 Si at 1.87 Å
C ×4 at 0.9403 0.2190 0.2424; neighbours 3 H at 1.09 Å, 1 Si at 1.87 Å
C ×4 at 0.4171 0.3858 0.8317; neighbours 3 H at 1.09 Å, 1 N at 1.46 Å
C ×4 at 0.6931 0.3611 0.7928; neighbours 3 H at 1.09 Å, 1 N at 1.46 Å
C ×4 at 0.8045 0.9031 0.9781; neighbours 3 H at 1.09 Å, 1 Si at 1.87 Å
C ×4 at 0.7604 0.9489 0.1276; neighbours 3 H at 1.09 Å, 1 Si at 1.87 Å
C ×4 at 0.5635 0.0097 0.9249; neighbours 3 H at 1.09 Å, 1 Si at 1.87 Å
C ×4 at 0.8304 0.5396 0.9751; neighbours 3 H at 1.08 Å, 1 N at 1.46 Å
C ×4 at 0.6963 0.5734 0.0193; neighbours 3 H at 1.08 Å, 1 N at 1.46 Å
N ×4 at 0.7444 0.2829 0.8764; neighbours 2 C at 1.45 Å, 1 Ta at 1.99 Å
N ×4 at 0.5110 0.3040 0.8410; neighbours 2 C at 1.45 Å, 1 Ta at 1.99 Å
N ×4 at 0.7471 0.4783 0.9912; neighbours 2 C at 1.46 Å, 1 Ta at 1.99 Å
N ×4 at 0.7979 0.1623 0.0377; neighbours 2 Si at 1.76 Å, 1 Ta at 2.01 Å
Cl ×4 at 0.6063 0.3078 0.0535; neighbours 1 Ta at 2.49 Å
Volume 507.3 Å³ per formula unit, formation energy -1326 kJ/mol

---

### TaH33SiC11N5Cl
Space group P2_1/c (No. 14), 208 atoms in the conventional cell
Cell: a = 10.140 Å, b = 12.028 Å, c = 17.033 Å, β = 116.18 °
Ta ×4 at 0.8060 0.7967 0.1622; neighbours 5 N at 1.98–2.29 Å, 1 Cl at 2.56 Å
Si ×4 at 0.4938 0.6741 0.1742; neighbours 1 N at 1.74 Å, 3 C at 1.86 Å
H ×4 at 0.9382 0.7411 0.4067; neighbours 1 C at 1.10 Å
H ×4 at 0.8143 0.8468 0.3436; neighbours 1 C at 1.09 Å
H ×4 at 0.0038 0.8762 0.4027; neighbours 1 C at 1.10 Å
H ×4 at 0.1044 0.6588 0.3658; neighbours 1 C at 1.10 Å
H ×4 at 0.1779 0.7891 0.3572; neighbours 1 C at 1.10 Å
H ×4 at 0.1122 0.6951 0.2677; neighbours 1 C at 1.09 Å
H ×4 at 0.8442 0.9095 0.9623; neighbours 1 C at 1.10 Å
H ×4 at 0.8079 0.0292 0.0095; neighbours 1 C at 1.10 Å
H ×4 at 0.6819 0.9169 0.9770; neighbours 1 C at 1.09 Å
H ×4 at 0.0798 0.8928 0.0877; neighbours 1 C at 1.10 Å
H ×4 at 0.0907 0.8801 0.1939; neighbours 1 C at 1.09 Å
H ×4 at 0.0442 0.0095 0.1389; neighbours 1 C at 1.10 Å
H ×4 at 0.3502 0.8117 0.0082; neighbours 1 C at 1.10 Å
H ×4 at 0.4398 0.9008 0.9644; neighbours 1 C at 1.09 Å
H ×4 at 0.4741 0.9156 0.0760; neighbours 1 C at 1.08 Å
H ×4 at 0.4453 0.6535 0.9629; neighbours 1 C at 1.09 Å
H ×4 at 0.6397 0.6393 0.0031; neighbours 1 C at 1.08 Å
H ×4 at 0.5430 0.7418 0.9230; neighbours 1 C at 1.09 Å
H ×4 at 0.9040 0.5870 0.0244; neighbours 1 C at 1.10 Å
H ×4 at 0.0739 0.6164 0.1148; neighbours 1 C at 1.10 Å
H ×4 at 0.9670 0.7263 0.0463; neighbours 1 C at 1.09 Å
H ×4 at 0.9806 0.5146 0.2011; neighbours 1 C at 1.10 Å
H ×4 at 0.8024 0.4988 0.1131; neighbours 1 C at 1.10 Å
H ×4 at 0.8241 0.5641 0.2113; neighbours 1 C at 1.09 Å
H ×4 at 0.4037 0.5198 0.0675; neighbours 1 C at 1.09 Å
H ×4 at 0.2700 0.6265 0.0368; neighbours 1 C at 1.09 Å
H ×4 at 0.2950 0.5363 0.1243; neighbours 1 C at 1.09 Å
H ×4 at 0.4833 0.8429 0.2536; neighbours 1 C at 1.09 Å
H ×4 at 0.3396 0.7487 0.2400; neighbours 1 C at 1.09 Å
H ×4 at 0.3254 0.8350 0.1526; neighbours 1 C at 1.09 Å
H ×4 at 0.6597 0.5199 0.2574; neighbours 1 C at 1.09 Å
H ×4 at 0.5539 0.5692 0.3089; neighbours 1 C at 1.09 Å
H ×4 at 0.7086 0.6463 0.3166; neighbours 1 C at 1.09 Å
C ×4 at 0.9237 0.8128 0.3638; neighbours 3 H at 1.09 Å, 1 N at 1.46 Å
C ×4 at 0.0923 0.7277 0.3209; neighbours 3 H at 1.09 Å, 1 N at 1.46 Å
C ×4 at 0.7978 0.9383 0.0060; neighbours 3 H at 1.09 Å, 1 N at 1.44 Å
C ×4 at 0.0299 0.9193 0.1302; neighbours 3 H at 1.09 Å, 1 N at 1.45 Å
C ×4 at 0.4523 0.8570 0.0234; neighbours 3 H at 1.08 Å, 1 N at 1.46 Å
C ×4 at 0.5489 0.6977 0.9804; neighbours 3 H at 1.08 Å, 1 N at 1.47 Å
C ×4 at 0.9621 0.6478 0.0764; neighbours 3 H at 1.09 Å, 1 N at 1.45 Å
C ×4 at 0.8731 0.5544 0.1664; neighbours 3 H at 1.09 Å, 1 N at 1.46 Å
C ×4 at 0.3521 0.5809 0.0924; neighbours 3 H at 1.09 Å, 1 Si at 1.87 Å
C ×4 at 0.4015 0.7859 0.2079; neighbours 3 H at 1.09 Å, 1 Si at 1.87 Å
C ×4 at 0.6163 0.5949 0.2735; neighbours 3 H at 1.09 Å, 1 Si at 1.86 Å
N ×4 at 0.6115 0.7261 0.1333; neighbours 1 N at 1.44 Å, 1 Si at 1.74 Å, 1 Ta at 2.00 Å
N ×4 at 0.5750 0.7786 0.0503; neighbours 1 N at 1.44 Å, 2 C at 1.46 Å, 1 Ta at 2.29 Å
N ×4 at 0.9472 0.7784 0.2889; neighbours 2 C at 1.46 Å, 1 Ta at 2.01 Å
N ×4 at 0.8750 0.8897 0.0918; neighbours 2 C at 1.44 Å, 1 Ta at 1.98 Å
N ×4 at 0.8871 0.6618 0.1312; neighbours 2 C at 1.45 Å, 1 Ta at 1.99 Å
Cl ×4 at 0.7146 0.9734 0.2055; neighbours 1 Ta at 2.56 Å
Volume 466.1 Å³ per formula unit, formation energy -1019 kJ/mol